## Relaxed crystal structures (computed, from a machine-learned potential, ±0.03 eV/atom)

CsZnPO4
Space group Pna2_1 (No. 33), 28 atoms in the conventional cell
Cell: a = 9.250 Å, b = 9.252 Å, c = 5.390 Å
Cs ×4; neighbours 12 O at 2.99–3.97 Å
Zn ×4; neighbours 4 O at 1.93–1.94 Å
P ×4; neighbours 4 O at 1.52–1.54 Å
O ×4; neighbours 1 P at 1.54 Å, 1 Zn at 1.93 Å, 3 Cs at 2.99–3.78 Å
O ×4; neighbours 1 P at 1.53 Å, 1 Zn at 1.93 Å, 3 Cs at 3.07–3.97 Å
O ×4; neighbours 1 P at 1.54 Å, 1 Zn at 1.94 Å, 3 Cs at 3.04–3.64 Å
O ×4; neighbours 1 P at 1.52 Å, 1 Zn at 1.93 Å, 3 Cs at 3.18–3.63 Å
Volume 115.3 Å³ per formula unit, formation energy -2.469 eV/atom

CsZnPO4
Space group P2_1/c (No. 14), 28 atoms in the conventional cell
Cell: a = 5.339 Å, b = 9.425 Å, c = 10.512 Å, β = 119.69 °
Cs ×4; neighbours 11 O at 3.05–4.03 Å
Zn ×4; neighbours 4 O at 1.93–1.95 Å
P ×4; neighbours 4 O at 1.53 Å
O ×4; neighbours 1 P at 1.54 Å, 1 Zn at 1.93 Å, 3 Cs at 3.07–3.57 Å
O ×4; neighbours 1 P at 1.54 Å, 1 Zn at 1.93 Å, 2 Cs at 3.05–3.15 Å
O ×4; neighbours 1 P at 1.53 Å, 1 Zn at 1.95 Å, 3 Cs at 3.13–3.72 Å
O ×4; neighbours 1 P at 1.53 Å, 1 Zn at 1.94 Å, 3 Cs at 3.10–4.03 Å
Volume 114.9 Å³ per formula unit, formation energy -2.470 eV/atom